TbXHg2 in Fm-3m (No. 225): X = Sm, Dy, Er, Tm and Yb (calculated, ±0.05 eV/atom)

| compound | a (Å) | X–Hg distance (Å) | formation energy (eV/atom) |
| --- | --- | --- | --- |
| TbSmHg2 | 7.400 | 3.20 | -0.648 |
| TbDyHg2 | 7.328 | 3.17 | -0.653 |
| TbErHg2 | 7.304 | 3.16 | -0.645 |
| TbTmHg2 | 7.293 | 3.16 | -0.642 |
| TbYbHg2 | 7.370 | 3.19 | -0.644 |

TbRRh2 in Fm-3m (No. 225): R = Dy, Er, Tm, Yb and Lu (±1.2 kcal/mol per atom)

| compound | a (Å) | R–Rh distance (Å) | formation energy (kcal/mol) |
| --- | --- | --- | --- |
| TbDyRh2 | 6.791 | 2.94 | -77 |
| TbErRh2 | 6.764 | 2.93 | -80 |
| TbTmRh2 | 6.752 | 2.92 | -81 |
| TbYbRh2 | 6.742 | 2.92 | -66 |
| TbLuRh2 | 6.728 | 2.91 | -82 |